Crystal structures of MgMn2P2O8F2 (computed, machine-learned potential, ±2 kcal/mol)

a) P1, 169.0 Å³ per formula unit, relative energy 3.6 kcal/mol; a = 5.157 Å, b = 5.196 Å, c = 7.210 Å, α = 102.4 °, β = 108.9 °, γ = 103.2 °
   Mg: 1 F at 1.95 Å, 5 O at 2.04–2.33 Å
   Mn: 4 O at 1.82–2.19 Å, 2 F at 1.83–2.18 Å
   P: 4 O at 1.52–1.56 Å
   O: 1 P at 1.52–1.56 Å, 1 Mn at 1.82–2.19 Å, 0 to 1 Mg at 2.04–2.33 Å
   F: 2 Mn at 1.83–2.18 Å, 0 to 1 Mg at 1.95 Å

b) P-1, 171.6 Å³ per formula unit, relative energy 0.0 kcal/mol; a = 5.050 Å, b = 5.313 Å, c = 7.161 Å, α = 109.3 °, β = 107.2 °, γ = 91.3 °
   Mg: 2 F at 1.93 Å, 4 O at 2.04–2.06 Å
   Mn: 4 O at 1.90–1.94 Å, 2 F at 2.10 Å
   P: 4 O at 1.51–1.56 Å
   O: 1 P at 1.51–1.56 Å, 1 Mn at 1.90–1.94 Å, 0 to 1 Mg at 2.04–2.06 Å
   F: 1 Mg at 1.93 Å, 2 Mn at 2.10 Å

c) P1, 172.5 Å³ per formula unit, relative energy 6.6 kcal/mol; a = 5.108 Å, b = 5.281 Å, c = 7.285 Å, α = 108.4 °, β = 106.1 °, γ = 99.1 °
   Mg: 1 F at 1.98 Å, 5 O at 2.07–2.26 Å
   Mn: 2 F at 1.84–2.21 Å, 4 O at 1.87–2.21 Å
   P: 4 O at 1.52–1.57 Å
   O: 1 P at 1.52–1.57 Å, 1 Mn at 1.87–2.21 Å, 0 to 1 Mg at 2.07–2.26 Å
   F: 2 Mn at 1.84–2.21 Å, 0 to 1 Mg at 1.98 Å

---

Crystal structures of MgMn2Se4O12 (±3 kcal/mol)

1) P1, 261.4 Å³ per formula unit, energy above the lowest 0.0 kcal/mol; a = 5.106 Å, b = 6.721 Å, c = 7.685 Å, α = 85.0 °, β = 86.1 °, γ = 85.5 °
   Mg: 4 O at 1.96–2.12 Å
   Mn: 6 O at 1.88–2.34 Å
   Se: 3 O at 1.67–1.76 Å
   O: 1 Se at 1.67–1.76 Å, 1 Mn at 1.88–2.34 Å, 0 to 1 Mg at 1.96–2.12 Å

2) P1, 272.5 Å³ per formula unit, energy above the lowest 7.0 kcal/mol; a = 5.327 Å, b = 6.701 Å, c = 7.693 Å, α = 91.0 °, β = 93.5 °, γ = 96.1 °
   Mg: 5 O at 2.00–2.08 Å
   Mn: 6 O at 1.87–2.64 Å
   Se: 3 O at 1.67–1.76 Å
   O: 1 Se at 1.67–1.76 Å, 0 to 1 Mg at 2.00–2.08 Å, 1 Mn at 1.87–2.64 Å

---

Crystal structures of MgMn2Ti2O6 (±7 kJ/mol)

1) C2/m, 112.5 Å³ per formula unit, energy above the lowest 216.5 kJ/mol
   Mg: 6 O at 2.02–2.09 Å
   Ti: 7 O at 2.03–2.21 Å
   Mn: 4 O at 1.90–2.14 Å, 2 Mn at 2.75 Å
   O: 1 to 2 Mn at 1.90–2.14 Å, 0 to 2 Mg at 2.02–2.09 Å, 2 to 3 Ti at 2.03–2.21 Å

2) C2/m, 120.6 Å³ per formula unit, energy above the lowest 14.7 kJ/mol
   Mg: 6 O at 2.07–2.12 Å
   Ti: 6 O at 1.97–2.12 Å, 2 Ti at 2.88 Å
   Mn: 6 O at 2.09–2.44 Å
   O: 1 to 3 Ti at 1.97–2.12 Å, 0 to 2 Mg at 2.07–2.12 Å, 1 to 3 Mn at 2.09–2.44 Å

3) Cm, 127.1 Å³ per formula unit, energy above the lowest 165.5 kJ/mol
   Mg: 4 O at 1.95–2.07 Å
   Ti: 6 to 7 O at 1.90–2.25 Å
   Mn: 4 O at 2.03–2.43 Å
   O: 1 to 3 Ti at 1.90–2.25 Å, 0 to 2 Mn at 2.03–2.43 Å, 0 to 2 Mg at 1.95–2.07 Å

4) P1, 117.9 Å³ per formula unit, energy above the lowest 63.3 kJ/mol
   Mg: 6 O at 1.99–2.11 Å
   Ti: 6 O at 1.93–2.24 Å, 0 to 1 Mn at 2.73 Å
   Mn: 6 O at 2.04–2.56 Å, 0 to 1 Ti at 2.73 Å
   O: 2 Ti at 1.93–2.24 Å, 1 Mg at 1.99–2.11 Å, 2 Mn at 2.04–2.56 Å

5) P-1, 118.5 Å³ per formula unit, energy above the lowest 50.9 kJ/mol
   Mg: 6 O at 2.03–2.08 Å
   Ti: 6 O at 1.95–2.22 Å, 1 Mn at 2.77 Å
   Mn: 6 O at 2.13–2.30 Å, 1 Ti at 2.77 Å
   O: 2 Ti at 1.95–2.22 Å, 1 Mg at 2.03–2.08 Å, 2 Mn at 2.13–2.30 Å

6) P-1, 118.1 Å³ per formula unit, energy above the lowest 0.0 kJ/mol
   Mg: 6 O at 2.03–2.08 Å
   Ti: 6 O at 1.92–2.24 Å, 1 Ti at 2.76 Å
   Mn: 6 O at 2.05–2.63 Å
   O: 2 Ti at 1.92–2.24 Å, 1 Mg at 2.03–2.08 Å, 2 Mn at 2.05–2.63 Å

7) R3, 117.6 Å³ per formula unit, energy above the lowest 37.9 kJ/mol
   Mg: 6 O at 2.03–2.36 Å
   Ti: 6 O at 1.99–2.14 Å, 1 to 2 Mn at 2.52–2.88 Å
   Mn: 6 O at 2.08–2.45 Å, 1 to 2 Ti at 2.52–2.88 Å
   O: 2 Ti at 1.99–2.14 Å, 1 Mg at 2.03–2.36 Å, 2 Mn at 2.08–2.45 Å